Crystal structures of Li3Co3P4O16 (calculated, from a machine-learned potential, ±4 kcal/mol)

1) P1, 293.3 Å³ per formula unit, energy above the lowest 2.7 kcal/mol; a = 4.962 Å, b = 7.511 Å, c = 7.928 Å, α = 89.3 °, β = 89.8 °, γ = 83.1 °
   Li: 5 O at 1.84–2.35 Å
   Co: 5 to 6 O at 1.80–2.29 Å
   P: 4 O at 1.47–1.58 Å
   O: 1 P at 1.47–1.58 Å, 0 to 2 Li at 1.84–2.35 Å, 0 to 2 Co at 1.80–2.29 Å

2) P2_1, 292.2 Å³ per formula unit, energy above the lowest 1.4 kcal/mol; a = 8.598 Å, b = 7.886 Å, c = 9.355 Å, β = 112.9 °
   Li: 5 O at 1.83–2.24 Å
   Co: 5 to 6 O at 1.83–2.42 Å
   P: 4 O at 1.48–1.59 Å
   O: 1 P at 1.48–1.59 Å, 0 to 2 Co at 1.83–2.42 Å, 0 to 2 Li at 1.83–2.24 Å

3) P2_1, 289.0 Å³ per formula unit, energy above the lowest 0.0 kcal/mol; a = 7.468 Å, b = 7.836 Å, c = 9.920 Å, β = 95.2 °
   Li: 5 O at 1.83–2.32 Å
   Co: 5 to 6 O at 1.85–2.31 Å
   P: 4 O at 1.48–1.60 Å
   O: 1 P at 1.48–1.60 Å, 0 to 2 Li at 1.83–2.32 Å, 0 to 2 Co at 1.85–2.31 Å